Crystal structures (calculated, ±6 kJ/mol per atom)

BaCaHfZrO6
Space group F-43m (No. 216), 40 atoms in the conventional cell
Cell: a = 8.264 Å
Ba ×4 at 0.5000 0.5000 0.5000; neighbours 12 O at 2.92 Å
Ca ×4 at 0.5000 0.5000 0.0000; neighbours 12 O at 2.92 Å
Hf ×4 at 0.7500 0.7500 0.2500; neighbours 6 O at 2.06 Å
Zr ×4 at 0.7500 0.2500 0.2500; neighbours 6 O at 2.07 Å
O ×24 at 0.0005 0.2500 0.2500; neighbours 1 Hf at 2.06 Å, 1 Zr at 2.07 Å, 2 Ca at 2.92 Å, 2 Ba at 2.92 Å
Volume 141.1 Å³ per formula unit, formation energy -3475 kJ/mol

---

PbV2O6
Space group C2/m (No. 12), 36 atoms in the conventional cell
Cell: a = 15.377 Å, b = 3.678 Å, c = 9.343 Å, β = 110.74 °
V ×4 at 0.8963 0.5000 0.6549; neighbours 5 O at 1.63–1.98 Å
V ×4 at 0.6647 0.5000 0.1338; neighbours 5 O at 1.63–1.95 Å
Pb ×4 at 0.6261 0.5000 0.7221; neighbours 8 O at 2.41–2.98 Å
O ×4 at 0.8319 0.5000 0.8042; neighbours 3 V at 1.92–1.98 Å, 1 Pb at 2.98 Å
O ×4 at 0.6091 0.5000 0.2924; neighbours 3 V at 1.91–1.95 Å
O ×4 at 0.8344 0.5000 0.4723; neighbours 1 V at 1.63 Å, 2 Pb at 2.80 Å
O ×4 at 0.9066 0.0000 0.0437; neighbours 1 V at 1.63 Å, 1 Pb at 2.41 Å
O ×4 at 0.5090 0.0000 0.6719; neighbours 1 V at 1.68 Å, 2 Pb at 2.50 Å
O ×4 at 0.7744 0.5000 0.1342; neighbours 1 V at 1.69 Å, 2 Pb at 2.46 Å
Volume 123.5 Å³ per formula unit, formation energy -1860 kJ/mol

---

CsFeI4
Space group P2_1/c (No. 14), 24 atoms in the conventional cell
Cell: a = 7.124 Å, b = 18.026 Å, c = 8.165 Å, β = 107.11 °
Cs ×4 at 0.1834 0.3665 0.2976; neighbours 11 I at 3.87–4.29 Å
Fe ×4 at 0.8132 0.1270 0.2050; neighbours 4 I at 2.53–2.56 Å
I ×4 at 0.2737 0.9488 0.5660; neighbours 1 Fe at 2.54 Å, 2 Cs at 3.97–3.99 Å
I ×4 at 0.1838 0.3484 0.7979; neighbours 1 Fe at 2.56 Å, 3 Cs at 3.87–4.10 Å
I ×4 at 0.3636 0.7504 0.3461; neighbours 1 Fe at 2.53 Å, 3 Cs at 4.22–4.29 Å
I ×4 at 0.7245 0.4479 0.4270; neighbours 1 Fe at 2.56 Å, 3 Cs at 3.97–4.00 Å
Volume 250.5 Å³ per formula unit, formation energy -493 kJ/mol

---

Rb2NaMoBr6
Space group Fm-3m (No. 225), 40 atoms in the conventional cell
Cell: a = 10.772 Å
Rb ×8 at 0.2500 0.7500 0.7500; neighbours 12 Br at 3.81 Å
Na ×4 at 0.0000 0.0000 0.0000; neighbours 6 Br at 2.81 Å
Mo ×4 at 0.5000 0.5000 0.5000; neighbours 6 Br at 2.57 Å
Br ×24 at 0.7390 0.0000 0.0000; neighbours 1 Mo at 2.57 Å, 1 Na at 2.81 Å, 4 Rb at 3.81 Å
Volume 312.5 Å³ per formula unit, formation energy -1391 kJ/mol

---

Sr2Ca14Mn14Al2O43
Space group P1 (No. 1), 150 atoms in the conventional cell
Cell: a = 10.723 Å, b = 10.734 Å, c = 14.904 Å, α = 90.04 °, β = 90.29 °, γ = 90.83 °
Sr: neighbours 10 to 11 O at 2.44–3.32 Å
Ca: neighbours 7 to 12 O at 2.27–3.14 Å
Mn: neighbours 4 to 6 O at 1.80–2.34 Å
Al: neighbours 5 O at 1.76–2.24 Å
O: neighbours 0 to 2 Mn at 1.80–2.34 Å, 1 to 4 Ca at 2.27–3.14 Å, 0 to 3 Sr at 2.44–3.32 Å, 0 to 1 Al at 1.76–2.24 Å
Volume 857.7 Å³ per formula unit, formation energy -19090 kJ/mol

---

Sr3Ga3NbSi2O14
Space group P321 (No. 150), 23 atoms in the conventional cell
Cell: a = 8.552 Å, c = 5.040 Å
Sr ×3 at 0.4132 0.0000 0.0000; neighbours 8 O at 2.50–3.10 Å
Nb ×1 at 0.0000 0.0000 0.0000; neighbours 6 O at 1.98 Å
Ga ×3 at 0.7422 0.0000 0.5000; neighbours 4 O at 1.83 Å
Si ×2 at 0.6667 0.3333 0.7201; neighbours 4 O at 1.61 Å
O ×2 at 0.6667 0.3333 0.0415; neighbours 1 Si at 1.62 Å, 3 Sr at 2.59 Å
O ×6 at 0.1566 0.6781 0.3567; neighbours 1 Si at 1.61 Å, 1 Ga at 1.83 Å, 2 Sr at 2.67–3.10 Å
O ×6 at 0.1194 0.9031 0.7689; neighbours 1 Ga at 1.84 Å, 1 Nb at 1.98 Å, 1 Sr at 2.50 Å
Volume 319.2 Å³ per formula unit, formation energy -6348 kJ/mol

---

Li2PtH6
Space group Fm-3m (No. 225), 36 atoms in the conventional cell
Cell: a = 6.622 Å
Li ×8 at 0.2500 0.7500 0.2500; neighbours 12 H at 2.34 Å
H ×24 at 0.5000 0.0000 0.2544; neighbours 1 Pt at 1.63 Å, 4 Li at 2.34 Å
Pt ×4 at 0.5000 0.5000 0.0000; neighbours 6 H at 1.63 Å
Volume 72.6 Å³ per formula unit, formation energy -310 kJ/mol

---

PaMn2Al
Space group Fm-3m (No. 225), 16 atoms in the conventional cell
Cell: a = 6.306 Å
Pa ×4 at 0.5000 0.5000 0.0000; neighbours 8 Mn at 2.73 Å, 6 Al at 3.15 Å, 12 Pa at 4.46 Å
Mn ×8 at 0.7500 0.2500 0.7500; neighbours 4 Al at 2.73 Å, 4 Pa at 2.73 Å, 6 Mn at 3.15 Å
Al ×4 at 0.5000 0.5000 0.5000; neighbours 8 Mn at 2.73 Å, 6 Pa at 3.15 Å
Volume 62.7 Å³ per formula unit, formation energy -58 kJ/mol